# Crystal structures (calculated, from a machine-learned potential, ±0.7 kcal/mol per atom)

LiFe2B2O6
Space group P-1 (No. 2), 44 atoms in the conventional cell
Cell: a = 5.128 Å, b = 8.950 Å, c = 11.132 Å, α = 112.95 °, β = 102.68 °, γ = 90.05 °
Li ×2 at 0.0286 0.6905 0.3333; neighbours 4 O at 1.88–2.03 Å
Li ×2 at 0.2737 0.8974 0.8438; neighbours 4 O at 1.91–2.07 Å
Fe ×2 at 0.7253 0.4183 0.1165; neighbours 5 O at 1.93–2.21 Å
Fe ×2 at 0.7793 0.1096 0.8721; neighbours 5 O at 1.88–2.10 Å
Fe ×2 at 0.5316 0.5135 0.3699; neighbours 5 O at 1.87–2.03 Å
Fe ×2 at 0.9716 0.9539 0.6183; neighbours 5 O at 1.94–2.26 Å
B ×2 at 0.9806 0.6278 0.6291; neighbours 3 O at 1.34–1.39 Å
B ×2 at 0.2273 0.2233 0.1255; neighbours 3 O at 1.37–1.39 Å
B ×2 at 0.4722 0.1555 0.6299; neighbours 3 O at 1.36–1.39 Å
B ×2 at 0.7345 0.7484 0.1272; neighbours 3 O at 1.34–1.40 Å
O ×2 at 0.9521 0.2198 0.0800; neighbours 1 B at 1.39 Å, 1 Li at 2.07 Å, 2 Fe at 2.08–2.10 Å
O ×2 at 0.8876 0.4897 0.3342; neighbours 1 B at 1.39 Å, 1 Li at 1.94 Å, 2 Fe at 1.95–2.21 Å
O ×2 at 0.6570 0.9163 0.8802; neighbours 1 B at 1.37 Å, 1 Fe at 1.88 Å, 1 Li at 1.91 Å
O ×2 at 0.1122 0.7698 0.6526; neighbours 1 B at 1.34 Å, 1 Fe at 1.94 Å, 1 Li at 1.96 Å
O ×2 at 0.7094 0.5910 0.5690; neighbours 1 B at 1.38 Å, 2 Fe at 1.93–2.03 Å
O ×2 at 0.3916 0.3675 0.1770; neighbours 1 B at 1.38 Å, 2 Fe at 1.99–2.08 Å
O ×2 at 0.8787 0.6291 0.1429; neighbours 1 B at 1.34 Å, 1 Fe at 1.93 Å, 1 Li at 1.94 Å
O ×2 at 0.6348 0.0550 0.6749; neighbours 1 B at 1.39 Å, 2 Fe at 2.01–2.06 Å
O ×2 at 0.1373 0.0987 0.8407; neighbours 1 B at 1.40 Å, 2 Fe at 1.94–2.26 Å, 1 Li at 1.94 Å
O ×2 at 0.8048 0.8758 0.4094; neighbours 1 B at 1.39 Å, 1 Li at 2.03 Å, 2 Fe at 2.06–2.12 Å
O ×2 at 0.4066 0.7108 0.3733; neighbours 1 B at 1.36 Å, 1 Fe at 1.87 Å, 1 Li at 1.88 Å
O ×2 at 0.5407 0.2756 0.9198; neighbours 1 B at 1.38 Å, 2 Fe at 1.91–2.06 Å
Volume 114.2 Å³ per formula unit, formation energy -557 kcal/mol

LiFe2B2O6
Space group P1 (No. 1), 44 atoms in the conventional cell
Cell: a = 5.151 Å, b = 8.943 Å, c = 9.922 Å, α = 89.95 °, β = 89.68 °, γ = 89.72 °
Li ×1 at 0.1539 0.8280 0.3487; neighbours 4 O at 1.88–2.05 Å
Li ×1 at 0.3456 0.6750 0.6405; neighbours 4 O at 1.88–2.05 Å
Li ×1 at 0.6510 0.3230 0.3356; neighbours 4 O at 1.84–2.04 Å
Li ×1 at 0.6836 0.3268 0.8363; neighbours 4 O at 1.93–2.09 Å
Fe ×1 at 0.1456 0.1588 0.3734; neighbours 5 O at 1.92–2.14 Å
Fe ×1 at 0.1767 0.5126 0.8733; neighbours 5 O at 1.89–2.26 Å
Fe ×1 at 0.3276 0.0088 0.1211; neighbours 5 O at 1.86–2.06 Å
Fe ×1 at 0.3206 0.3326 0.6194; neighbours 5 O at 1.89–2.06 Å
Fe ×1 at 0.6496 0.6620 0.3692; neighbours 5 O at 1.94–2.13 Å
Fe ×1 at 0.6814 0.9877 0.8698; neighbours 5 O at 1.92–2.01 Å
Fe ×1 at 0.8534 0.8455 0.6196; neighbours 5 O at 1.92–2.24 Å
Fe ×1 at 0.8294 0.5062 0.1195; neighbours 5 O at 1.87–2.14 Å
B ×1 at 0.1593 0.4977 0.3741; neighbours 3 O at 1.35–1.40 Å
B ×1 at 0.1704 0.1681 0.8710; neighbours 3 O at 1.36–1.39 Å
B ×1 at 0.3468 0.9966 0.6193; neighbours 3 O at 1.35–1.38 Å
B ×1 at 0.3254 0.3378 0.1262; neighbours 3 O at 1.36–1.38 Å
B ×1 at 0.6611 0.9998 0.3685; neighbours 3 O at 1.35–1.40 Å
B ×1 at 0.6723 0.6647 0.8641; neighbours 3 O at 1.34–1.41 Å
B ×1 at 0.8209 0.5071 0.6223; neighbours 3 O at 1.37–1.40 Å
B ×1 at 0.8299 0.8354 0.1241; neighbours 3 O at 1.35–1.38 Å
O ×1 at 0.0861 0.5022 0.6504; neighbours 1 B at 1.40 Å, 2 Fe at 1.96–2.26 Å, 1 Li at 2.05 Å
O ×1 at 0.0843 0.8579 0.1477; neighbours 1 B at 1.35 Å, 1 Fe at 1.86 Å, 1 Li at 2.05 Å
O ×1 at 0.2074 0.2063 0.1641; neighbours 1 B at 1.38 Å, 2 Fe at 1.92–2.14 Å
O ×1 at 0.2388 0.1308 0.5780; neighbours 1 B at 1.38 Å, 2 Fe at 1.90–2.10 Å
O ×1 at 0.2217 0.8664 0.5967; neighbours 1 B at 1.35 Å, 1 Li at 1.88 Å, 1 Fe at 1.92 Å
O ×1 at 0.1781 0.4532 0.0754; neighbours 1 B at 1.38 Å, 2 Fe at 1.90–2.07 Å
O ×1 at 0.2772 0.6320 0.3767; neighbours 1 B at 1.35 Å, 1 Li at 1.88 Å, 1 Fe at 1.94 Å
O ×1 at 0.3240 0.0540 0.9222; neighbours 1 B at 1.39 Å, 2 Fe at 2.00–2.01 Å
O ×1 at 0.2938 0.3691 0.4160; neighbours 1 B at 1.40 Å, 1 Li at 2.04 Å, 2 Fe at 2.05–2.08 Å
O ×1 at 0.2966 0.2954 0.8236; neighbours 1 B at 1.39 Å, 1 Li at 2.02 Å, 2 Fe at 2.06–2.09 Å
O ×1 at 0.4184 0.6655 0.8334; neighbours 1 B at 1.34 Å, 1 Fe at 1.89 Å, 1 Li at 1.95 Å
O ×1 at 0.4052 0.9888 0.3234; neighbours 1 B at 1.40 Å, 1 Li at 1.96 Å, 2 Fe at 2.06–2.08 Å
O ×1 at 0.5889 0.9972 0.6782; neighbours 1 B at 1.38 Å, 2 Fe at 1.96–2.00 Å
O ×1 at 0.5854 0.3535 0.1431; neighbours 1 B at 1.36 Å, 1 Fe at 1.87 Å, 1 Li at 1.96 Å
O ×1 at 0.7150 0.7021 0.1602; neighbours 1 B at 1.38 Å, 2 Fe at 1.89–2.13 Å
O ×1 at 0.7105 0.6381 0.5790; neighbours 1 B at 1.37 Å, 1 Li at 2.00 Å, 2 Fe at 2.04–2.12 Å
O ×1 at 0.6735 0.3828 0.6444; neighbours 1 B at 1.37 Å, 1 Fe at 1.89 Å, 1 Li at 1.97 Å
O ×1 at 0.6751 0.9466 0.0694; neighbours 1 B at 1.38 Å, 2 Fe at 1.94–2.01 Å
O ×1 at 0.7898 0.5340 0.9153; neighbours 1 B at 1.41 Å, 2 Fe at 2.04 Å, 1 Li at 2.09 Å
O ×1 at 0.7761 0.1351 0.3740; neighbours 1 B at 1.35 Å, 1 Li at 1.84 Å, 1 Fe at 1.92 Å
O ×1 at 0.7894 0.8712 0.4069; neighbours 1 B at 1.38 Å, 1 Li at 2.00 Å, 2 Fe at 2.04–2.15 Å
O ×1 at 0.8246 0.7891 0.8389; neighbours 1 B at 1.39 Å, 2 Fe at 1.94–2.24 Å
O ×1 at 0.9077 0.1574 0.8681; neighbours 1 B at 1.36 Å, 1 Fe at 1.92 Å, 1 Li at 1.93 Å
O ×1 at 0.9047 0.4832 0.3301; neighbours 1 B at 1.39 Å, 1 Li at 1.94 Å, 2 Fe at 2.10–2.14 Å
Volume 114.3 Å³ per formula unit, formation energy -556 kcal/mol

Li3Fe3B4O12
Space group Pc (No. 7), 44 atoms in the conventional cell
Cell: a = 5.176 Å, b = 8.799 Å, c = 10.631 Å, β = 116.51 °
Li ×2 at 0.5350 0.6965 0.6690; neighbours 5 O at 1.94–2.47 Å
Li ×2 at 0.8166 0.7087 0.0851; neighbours 3 O at 1.93–2.04 Å
Li ×2 at 0.0941 0.2237 0.3878; neighbours 5 O at 1.95–2.36 Å
Fe ×2 at 0.0096 0.0586 0.1272; neighbours 6 O at 1.87–2.35 Å
Fe ×2 at 0.4467 0.1969 0.8232; neighbours 5 O at 1.88–2.29 Å
Fe ×2 at 0.0073 0.5386 0.3838; neighbours 6 O at 1.94–2.09 Å
B ×2 at 0.4629 0.0422 0.6126; neighbours 3 O at 1.35–1.42 Å
B ×2 at 0.9802 0.3941 0.1408; neighbours 3 O at 1.36–1.40 Å
B ×2 at 0.5481 0.5466 0.8845; neighbours 3 O at 1.34–1.41 Å
B ×2 at 0.0261 0.8899 0.3647; neighbours 3 O at 1.38 Å
O ×2 at 0.8118 0.0869 0.9064; neighbours 1 B at 1.38 Å, 2 Fe at 1.95–2.12 Å
O ×2 at 0.3239 0.4056 0.4051; neighbours 1 B at 1.34 Å, 1 Fe at 1.94 Å, 1 Li at 1.95 Å
O ×2 at 0.7643 0.6426 0.8913; neighbours 1 B at 1.38 Å, 3 Li at 2.04–2.17 Å, 1 Fe at 2.05 Å
O ×2 at 0.6002 0.3949 0.8612; neighbours 1 B at 1.41 Å, 2 Fe at 1.88–2.09 Å
O ×2 at 0.1793 0.0032 0.3382; neighbours 1 B at 1.38 Å, 2 Fe at 2.07–2.29 Å, 1 Li at 2.11 Å
O ×2 at 0.1106 0.7463 0.3461; neighbours 1 B at 1.38 Å, 2 Fe at 1.93–1.99 Å
O ×2 at 0.3724 0.8987 0.6199; neighbours 1 B at 1.36 Å, 1 Li at 1.94 Å, 1 Fe at 1.95 Å
O ×2 at 0.8561 0.5138 0.1756; neighbours 1 B at 1.37 Å, 2 Li at 1.93–2.47 Å, 1 Fe at 2.00 Å
O ×2 at 0.2809 0.1552 0.6266; neighbours 1 B at 1.42 Å, 2 Fe at 1.91–2.35 Å, 1 Li at 2.36 Å
O ×2 at 0.9016 0.2491 0.1660; neighbours 1 B at 1.40 Å, 1 Fe at 1.87 Å, 2 Li at 1.97–2.12 Å
O ×2 at 0.1653 0.5884 0.5823; neighbours 1 B at 1.36 Å, 1 Fe at 1.94 Å, 1 Li at 1.96 Å
O ×2 at 0.7041 0.9162 0.1028; neighbours 1 B at 1.35 Å, 1 Fe at 1.94 Å, 1 Li at 1.95 Å
Volume 216.6 Å³ per formula unit, formation energy -1143 kcal/mol

* * *

### Li5Fe8B8O24
Space group P1 (No. 1), 45 atoms in the conventional cell
Cell: a = 5.179 Å, b = 8.965 Å, c = 11.110 Å, α = 113.49 °, β = 103.04 °, γ = 90.43 °
Li ×1 at 0.0252 0.0341 0.3902
Li ×1 at 0.4839 0.5081 0.6640
Li ×1 at 0.2705 0.2470 0.1653
Li ×1 at 0.9843 0.0108 0.6653
Li ×1 at 0.7639 0.7412 0.1533
Fe ×1 at 0.0219 0.3663 0.3827
Fe ×1 at 0.2727 0.9344 0.8813
Fe ×1 at 0.4648 0.1556 0.6332
Fe ×1 at 0.2507 0.5560 0.1295
Fe ×1 at 0.7744 0.4343 0.8817
Fe ×1 at 0.5190 0.8471 0.3819
Fe ×1 at 0.9612 0.6577 0.6313
Fe ×1 at 0.7524 0.0633 0.1293
B ×1 at 0.0158 0.6937 0.3793
B ×1 at 0.2701 0.6010 0.8755
B ×1 at 0.4760 0.8167 0.6311
B ×1 at 0.2414 0.8973 0.1334
B ×1 at 0.5168 0.1758 0.3725
B ×1 at 0.7694 0.1009 0.8762
B ×1 at 0.9752 0.3156 0.6253
B ×1 at 0.7340 0.3946 0.1263
O ×1 at 0.0189 0.0762 0.8583
O ×1 at 0.1413 0.7173 0.8405
O ×1 at 0.1406 0.5104 0.9235
O ×1 at 0.0809 0.1703 0.6082
O ×1 at 0.0982 0.4313 0.5983
O ×1 at 0.2400 0.8552 0.6711
O ×1 at 0.2535 0.6768 0.3401
O ×1 at 0.5224 0.5763 0.8615
O ×1 at 0.6378 0.2166 0.8402
O ×1 at 0.4249 0.0651 0.4192
O ×1 at 0.3571 0.2856 0.3537
O ×1 at 0.6412 0.0084 0.9226
O ×1 at 0.3405 0.0016 0.0851
O ×1 at 0.5931 0.6855 0.6357
O ×1 at 0.5910 0.9220 0.5869
O ×1 at 0.4100 0.7936 0.1707
O ×1 at 0.4755 0.3880 0.1298
O ×1 at 0.7418 0.3462 0.6700
O ×1 at 0.7624 0.1625 0.3432
O ×1 at 0.9232 0.5904 0.4249
O ×1 at 0.8741 0.8190 0.3660
O ×1 at 0.8376 0.5101 0.0877
O ×1 at 0.9024 0.2914 0.1599
O ×1 at 0.9900 0.9015 0.1503
Volume 458.2 Å³ per formula unit, formation energy -2286 kcal/mol

---

### Li5Fe8B8O24
Space group P1 (No. 1), 45 atoms in the conventional cell
Cell: a = 5.136 Å, b = 8.960 Å, c = 11.077 Å, α = 112.88 °, β = 102.84 °, γ = 90.10 °
Li ×1 at 0.0341 0.0170 0.3665
Li ×1 at 0.2963 0.2762 0.9108
Li ×1 at 0.4765 0.5027 0.6557
Li ×1 at 0.9809 0.0037 0.6614
Li ×1 at 0.7570 0.7460 0.1509
Fe ×1 at 0.0259 0.3613 0.3768
Fe ×1 at 0.2653 0.9259 0.8842
Fe ×1 at 0.4690 0.1550 0.6273
Fe ×1 at 0.2377 0.5607 0.1348
Fe ×1 at 0.7645 0.4482 0.8765
Fe ×1 at 0.5424 0.8436 0.3897
Fe ×1 at 0.9560 0.6534 0.6314
Fe ×1 at 0.7510 0.0723 0.1289
B ×1 at 0.0369 0.6872 0.3775
B ×1 at 0.2624 0.6011 0.8767
B ×1 at 0.4750 0.8180 0.6368
B ×1 at 0.2403 0.8898 0.1315
B ×1 at 0.5209 0.1851 0.3778
B ×1 at 0.7655 0.1065 0.8773
B ×1 at 0.9707 0.3136 0.6221
B ×1 at 0.7276 0.4055 0.1307
O ×1 at 0.0275 0.0897 0.8653
O ×1 at 0.1026 0.7125 0.8461
O ×1 at 0.1624 0.4955 0.9248
O ×1 at 0.0908 0.1776 0.6227
O ×1 at 0.0903 0.4244 0.5857
O ×1 at 0.2357 0.8505 0.6793
O ×1 at 0.2667 0.6557 0.3302
O ×1 at 0.5110 0.5943 0.8561
O ×1 at 0.6240 0.2217 0.8450
O ×1 at 0.4254 0.0667 0.4129
O ×1 at 0.3733 0.3080 0.3727
O ×1 at 0.6408 0.0084 0.9214
O ×1 at 0.3542 0.9838 0.0804
O ×1 at 0.5850 0.6797 0.6285
O ×1 at 0.5925 0.9291 0.6006
O ×1 at 0.3927 0.7728 0.1599
O ×1 at 0.4558 0.3898 0.1082
O ×1 at 0.7315 0.3439 0.6594
O ×1 at 0.7750 0.1751 0.3488
O ×1 at 0.9418 0.5838 0.4253
O ×1 at 0.9094 0.8197 0.3738
O ×1 at 0.8488 0.5218 0.0997
O ×1 at 0.8830 0.3070 0.1782
O ×1 at 0.9911 0.9091 0.1555
Volume 455.6 Å³ per formula unit, formation energy -2281 kcal/mol